Mixtures of solids and their lowest-energy products at 0 K (computed)

DyCl3 + Co: no products of lower energy found
HfBr4 + Ir: no products of lower energy found
2 BiI3 + 3 TlI -> Tl3Bi2I9   -5 ± 2 kcal/mol

---

2 AlCl3 + 3 Sr → 2 Al + 3 SrCl2   -11.31 ± 0.2 eV
3 MnS + 2 Pr → 3 Mn + Pr2S3   -5.34 ± 0.3 eV